# Crystal structures (calculated, from a machine-learned potential, ±0.03 eV per atom)

Li4CoTi4V4O18
Space group P2_1/c (No. 14), 62 atoms in the conventional cell
Cell: a = 2.927 Å, b = 23.490 Å, c = 9.212 Å, β = 90.36 °
Li ×4 at 0.0009 0.4934 0.6986
Li ×4 at 0.7414 0.7091 0.6428
Ti ×4 at 0.0094 0.5998 0.4716
Ti ×4 at 0.5206 0.3106 0.7071
V ×4 at 0.0017 0.8157 0.4518
V ×4 at 0.5008 0.0884 0.6832
Co ×2 at 0.0000 0.0000 0.5000
O ×4 at 0.0023 0.9006 0.4572
O ×4 at 0.5052 0.4472 0.5824
O ×4 at 0.4925 0.6581 0.4988
O ×4 at 0.5016 0.1664 0.6940
O ×4 at 0.0125 0.2579 0.6587
O ×4 at 0.5012 0.0110 0.6501
O ×4 at 0.5024 0.7912 0.5896
O ×4 at 0.0099 0.3632 0.7264
O ×4 at 0.9965 0.5793 0.6727
Volume 316.7 Å³ per formula unit, formation energy −82.82 eV per formula unit

---

Li4Co3Ti3W2O16
Space group P1 (No. 1), 28 atoms in the conventional cell
Cell: a = 5.868 Å, b = 5.871 Å, c = 9.670 Å, α = 89.81 °, β = 89.46 °, γ = 60.05 °
Li ×1 at 0.3254 0.3376 0.0955
Li ×1 at 0.9876 0.0107 0.0175
Li ×1 at 0.0095 0.9906 0.5095
Li ×1 at 0.6672 0.6707 0.5922
Ti ×1 at 0.1733 0.1666 0.7856
Ti ×1 at 0.1959 0.6521 0.7807
Ti ×1 at 0.3580 0.8203 0.2678
Co ×1 at 0.6425 0.1867 0.7882
Co ×1 at 0.8320 0.3441 0.2878
Co ×1 at 0.8353 0.8149 0.2892
W ×1 at 0.3428 0.3229 0.5070
W ×1 at 0.6908 0.6617 0.0100
O ×1 at 0.1832 0.1663 0.4134
O ×1 at 0.0424 0.4806 0.6608
O ×1 at 0.3045 0.3490 0.8972
O ×1 at 0.0056 0.9958 0.6967
O ×1 at 0.0101 0.9920 0.2049
O ×1 at 0.1831 0.6432 0.4144
O ×1 at 0.4641 0.0432 0.6525
O ×1 at 0.4704 0.4955 0.6490
O ×1 at 0.3384 0.8310 0.8963
O ×1 at 0.6613 0.1667 0.4227
O ×1 at 0.5002 0.5356 0.1441
O ×1 at 0.5025 0.9685 0.1502
O ×1 at 0.6390 0.6764 0.3947
O ×1 at 0.8419 0.3331 0.9073
O ×1 at 0.9624 0.5147 0.1476
O ×1 at 0.8307 0.8292 0.9096
Volume 288.6 Å³ per formula unit, formation energy −65.84 eV per formula unit

---

LiCoV3O10
Space group C2 (No. 5), 30 atoms in the conventional cell
Cell: a = 9.167 Å, b = 9.251 Å, c = 4.442 Å, β = 93.16 °
Li ×2 at 0.0000 0.0028 0.0000
V ×2 at 0.0000 0.7513 0.5000
V ×4 at 0.7534 0.4949 0.6244
Co ×2 at 0.0000 0.2477 0.5000
O ×4 at 0.1126 0.6484 0.2976
O ×4 at 0.7312 0.4937 0.2647
O ×4 at 0.1007 0.8634 0.7413
O ×4 at 0.1089 0.1353 0.7419
O ×4 at 0.1149 0.3635 0.2813
Volume 188.0 Å³ per formula unit, formation energy −29.35 eV per formula unit

---

Li2CoV3O8
Space group R3 (No. 146), 168 atoms in the conventional cell
Cell: a = 11.643 Å, c = 14.311 Å
Li ×9 at 0.4190 0.3293 0.4539
Li ×3 at 0.6667 0.3333 0.5847
Li ×9 at 0.1708 0.8325 0.5848
Li ×3 at 0.3333 0.6667 0.3013
V ×9 at 0.1629 0.0948 0.4623
V ×9 at 0.3306 0.9181 0.7875
V ×9 at 0.3237 0.1614 0.2879
V ×9 at 0.1629 0.5873 0.4626
Co ×9 at 0.6627 0.8316 0.3312
Co ×3 at 0.6667 0.3333 0.3366
O ×9 at 0.1799 0.8510 0.7198
O ×9 at 0.5851 0.4364 0.5441
O ×3 at 0.6667 0.3333 0.7197
O ×9 at 0.0715 0.9145 0.5316
O ×9 at 0.4921 0.0052 0.8618
O ×9 at 0.4302 0.0830 0.7133
O ×9 at 0.2518 0.2369 0.3734
O ×9 at 0.4151 0.8531 0.7041
O ×9 at 0.3478 0.9247 0.5383
O ×9 at 0.0866 0.6498 0.5401
O ×9 at 0.2577 0.7468 0.3896
O ×3 at 0.3333 0.6667 0.5319
Volume 140.0 Å³ per formula unit, formation energy −32.56 eV per formula unit